Crystal structure (computed, from a machine-learned potential, ±0.7 kcal/mol per atom)

### LiLaTa2O7
Space group I-4m2 (No. 119), 22 atoms in the conventional cell
Cell: a = 3.865 Å, c = 19.611 Å
Li ×2 at 0.5000 0.5000 0.5000; neighbours 4 O at 2.11 Å
La ×2 at 0.5000 0.0000 0.7500; neighbours 12 O at 2.65–2.73 Å
Ta ×4 at 0.5000 0.0000 0.3654; neighbours 6 O at 1.78–2.26 Å
O ×4 at 0.5000 0.5000 0.6556; neighbours 2 Ta at 1.98 Å, 2 La at 2.68 Å
O ×4 at 0.0000 0.0000 0.6579; neighbours 2 Ta at 1.99 Å, 2 La at 2.65 Å
O ×4 at 0.5000 0.0000 0.4563; neighbours 1 Ta at 1.78 Å, 2 Li at 2.11 Å
O ×2 at 0.5000 0.0000 0.2500; neighbours 2 Ta at 2.26 Å, 4 La at 2.73 Å
Volume 146.4 Å³ per formula unit, formation energy -812 kcal/mol